# Relaxed crystal structures (calculated, ±5 kJ/mol per atom)

LuNiBC
Space group P4/nmm (No. 129), 8 atoms in the conventional cell, origin choice 2
Cell: a = 3.490 Å, c = 7.522 Å
Lu ×2 at 0.7500 0.7500 0.8380; neighbours 5 C at 2.35–2.47 Å, 4 B at 2.84 Å, 4 Ni at 3.08 Å, 8 Lu at 3.47–3.49 Å
Ni ×2 at 0.7500 0.2500 0.5000; neighbours 4 B at 2.09 Å, 4 Ni at 2.47 Å, 4 Lu at 3.08 Å
B ×2 at 0.2500 0.2500 0.6522; neighbours 1 C at 1.48 Å, 4 Ni at 2.09 Å, 4 Lu at 2.84 Å
C ×2 at 0.7500 0.7500 0.1505; neighbours 1 B at 1.48 Å, 5 Lu at 2.35–2.47 Å
Volume 45.8 Å³ per formula unit, formation energy -233 kJ/mol
Same arrangement of atoms: YNiBC

---

Lu2B36Si9C
Space group Cm (No. 8), 96 atoms in the conventional cell
Cell: a = 12.400 Å, b = 10.057 Å, c = 7.942 Å, β = 105.33 °
Lu ×4 at 0.2502 0.7507 0.5007; neighbours 12 B at 2.74–2.94 Å, 6 Si at 2.84–3.33 Å
Si ×2 at 0.4269 0.0000 0.5746; neighbours 4 Si at 2.34–2.37 Å, 2 Lu at 3.28 Å
Si ×2 at 0.5684 0.0000 0.4289; neighbours 4 Si at 2.34–2.37 Å, 2 Lu at 3.33 Å
Si ×4 at 0.4610 0.8057 0.7454; neighbours 3 B at 2.01–2.08 Å, 1 Si at 2.35 Å, 1 Lu at 2.87 Å
Si ×2 at 0.2628 0.0000 0.3386; neighbours 3 B at 2.04–2.08 Å, 1 Si at 2.37 Å, 2 Lu at 2.84 Å
Si ×4 at 0.5397 0.1930 0.2554; neighbours 3 B at 2.00–2.06 Å, 1 Si at 2.35 Å, 1 Lu at 2.87 Å
Si ×2 at 0.7358 0.0000 0.6581; neighbours 3 B at 2.02–2.08 Å, 1 Si at 2.37 Å, 2 Lu at 2.84 Å
Si ×2 at 0.0448 0.0000 0.9571; neighbours 1 C at 1.82 Å, 3 B at 1.93 Å
B ×4 at 0.2643 0.1569 0.1772; neighbours 5 B at 1.74–1.81 Å, 1 Si at 2.04 Å, 1 Lu at 2.78 Å
B ×4 at 0.6197 0.1996 0.8935; neighbours 5 B at 1.75–1.82 Å, 1 Si at 2.01 Å
B ×4 at 0.4638 0.6455 0.5812; neighbours 5 B at 1.76–1.82 Å, 1 Si at 2.08 Å, 1 Lu at 2.77 Å
B ×4 at 0.7394 0.8486 0.8274; neighbours 5 B at 1.77–1.81 Å, 1 Si at 2.02 Å, 1 Lu at 2.82 Å
B ×4 at 0.3825 0.7933 0.1081; neighbours 5 B at 1.77–1.82 Å, 1 Si at 2.00 Å
B ×4 at 0.5331 0.3558 0.4099; neighbours 5 B at 1.79–1.82 Å, 1 Si at 2.06 Å, 1 Lu at 2.80 Å
B ×4 at 0.6595 0.7859 0.1266; neighbours 5 B at 1.75–1.80 Å, 1 Si at 2.03 Å, 1 Lu at 2.91 Å
B ×2 at 0.8738 0.0000 0.5559; neighbours 5 B at 1.74–1.82 Å, 1 Si at 2.08 Å, 2 Lu at 2.92 Å
B ×4 at 0.3432 0.2211 0.8775; neighbours 5 B at 1.77–1.86 Å, 1 Si at 2.03 Å, 1 Lu at 2.92 Å
B ×2 at 0.1218 0.0000 0.4341; neighbours 5 B at 1.80–1.85 Å, 1 Si at 2.08 Å, 2 Lu at 2.94 Å
B ×4 at 0.2885 0.0863 0.9804; neighbours 6 B at 1.74–1.83 Å
B ×4 at 0.1969 0.8217 0.8022; neighbours 6 B at 1.78–1.82 Å, 1 Lu at 2.74 Å
B ×4 at 0.1081 0.0905 0.6250; neighbours 6 B at 1.78–1.82 Å, 1 Lu at 2.75 Å
B ×4 at 0.7120 0.9164 0.0233; neighbours 6 B at 1.68–1.82 Å
B ×4 at 0.8031 0.1748 0.2011; neighbours 6 B at 1.71–1.82 Å, 1 Lu at 2.74 Å
B ×4 at 0.8885 0.9098 0.3718; neighbours 6 B at 1.71–1.82 Å, 1 Lu at 2.74 Å
B ×4 at 0.1514 0.1452 0.9942; neighbours 5 B at 1.74–1.83 Å, 1 Si at 1.94 Å
B ×2 at 0.0055 0.0000 0.7047; neighbours 5 B at 1.74–1.81 Å, 1 Si at 1.93 Å
B ×4 at 0.8529 0.8707 0.0174; neighbours 1 C at 1.62 Å, 5 B at 1.78–1.86 Å
B ×2 at 0.9828 0.0000 0.2746; neighbours 1 C at 1.61 Å, 5 B at 1.81–1.85 Å
C ×2 at 0.9329 0.0000 0.0658; neighbours 3 B at 1.61 Å, 1 Si at 1.82 Å
Volume 477.6 Å³ per formula unit, formation energy -939 kJ/mol

---

MgB2C2
Space group Cmce (No. 64), 80 atoms in the conventional cell
Cell: a = 10.877 Å, b = 9.424 Å, c = 7.391 Å
Mg ×8 at 0.5000 0.2214 0.5101; neighbours 6 B at 2.32–2.54 Å, 6 C at 2.41–2.48 Å, 2 Mg at 3.11 Å
Mg ×8 at 0.3477 0.0000 0.0000; neighbours 6 C at 2.24–2.49 Å, 6 B at 2.31–2.49 Å, 3 Mg at 3.11–3.31 Å
B ×16 at 0.6277 0.1596 0.2549; neighbours 3 C at 1.56–1.59 Å, 3 Mg at 2.41–2.54 Å
B ×8 at 0.7500 0.0937 0.7500; neighbours 3 C at 1.57 Å, 2 Mg at 2.31 Å
B ×8 at 0.5000 0.0879 0.7742; neighbours 3 C at 1.58 Å, 4 Mg at 2.32–2.50 Å
C ×16 at 0.3757 0.6741 0.7250; neighbours 3 B at 1.57 Å, 3 Mg at 2.36–2.42 Å
C ×8 at 0.7500 0.9264 0.7500; neighbours 3 B at 1.56–1.58 Å, 2 Mg at 2.24 Å
C ×8 at 0.5000 0.4201 0.7301; neighbours 3 B at 1.58 Å, 4 Mg at 2.46–2.49 Å
Volume 47.4 Å³ per formula unit, formation energy -110 kJ/mol

---

Mg6BC
Space group Amm2 (No. 38), 16 atoms in the conventional cell
Cell: a = 3.303 Å, b = 7.746 Å, c = 10.521 Å
Mg ×4 at 0.0000 0.6776 0.1093; neighbours 2 C at 2.32 Å, 10 Mg at 2.75–3.30 Å
Mg ×2 at 0.0000 0.5000 0.8806; neighbours 2 C at 2.25 Å, 10 Mg at 2.77–3.30 Å
Mg ×4 at 0.5000 0.8137 0.8780; neighbours 2 B at 2.43 Å, 11 Mg at 2.89–3.48 Å
Mg ×2 at 0.5000 0.5000 0.6413; neighbours 2 B at 2.39 Å, 12 Mg at 3.01–3.48 Å
B ×2 at 0.0000 0.5000 0.4771; neighbours 6 Mg at 2.39–2.43 Å
C ×2 at 0.5000 0.5000 0.0261; neighbours 6 Mg at 2.25–2.32 Å
Volume 134.6 Å³ per formula unit, formation energy 249 kJ/mol

---

MgB2C2
Space group Pnnm (No. 58), 10 atoms in the conventional cell
Cell: a = 4.603 Å, b = 7.170 Å, c = 2.765 Å
Mg ×2 at 0.0000 0.0000 0.5000; neighbours 6 C at 2.32–2.40 Å, 6 B at 2.42–2.44 Å, 2 Mg at 2.76 Å
B ×4 at 0.3871 0.2286 0.5000; neighbours 3 C at 1.57–1.59 Å, 3 Mg at 2.42–2.44 Å
C ×4 at 0.2824 0.7191 0.5000; neighbours 3 B at 1.57–1.59 Å, 3 Mg at 2.32–2.40 Å
Volume 45.6 Å³ per formula unit, formation energy -109 kJ/mol

---

Mg14BC
Space group Amm2 (No. 38), 32 atoms in the conventional cell
Cell: a = 9.351 Å, b = 6.654 Å, c = 10.646 Å
Mg ×2 at 0.5000 0.0000 0.8462; neighbours 8 Mg at 3.07–3.33 Å
Mg ×2 at 0.5000 0.0000 0.3331; neighbours 8 Mg at 3.01–3.33 Å
Mg ×4 at 0.0000 0.7187 0.6626; neighbours 1 C at 2.25 Å, 1 B at 2.34 Å, 9 Mg at 2.88–3.16 Å
Mg ×4 at 0.5000 0.7733 0.5783; neighbours 9 Mg at 2.93–3.27 Å
Mg ×8 at 0.1585 0.7612 0.4014; neighbours 1 C at 2.33 Å, 1 B at 2.55 Å, 9 Mg at 2.95–3.48 Å
Mg ×4 at 0.2339 0.0000 0.6674; neighbours 1 B at 2.58 Å, 11 Mg at 2.88–3.35 Å
Mg ×4 at 0.2646 0.0000 0.1395; neighbours 11 Mg at 2.88–3.36 Å
B ×2 at 0.0000 0.0000 0.7951; neighbours 8 Mg at 2.34–2.58 Å
C ×2 at 0.0000 0.0000 0.3238; neighbours 6 Mg at 2.25–2.33 Å
Volume 331.2 Å³ per formula unit, formation energy 399 kJ/mol

# Relaxed crystal structures (±0.05 eV/atom)

B9C
Space group P1 (No. 1), 20 atoms in the conventional cell
Cell: a = 4.272 Å, b = 4.845 Å, c = 7.410 Å, α = 84.72 °, β = 80.52 °, γ = 79.78 °
B ×1 at 0.9464 0.2559 0.6987; neighbours 6 B at 1.72–1.99 Å
B ×1 at 0.8943 0.6346 0.6084; neighbours 6 B at 1.70–1.99 Å
B ×1 at 0.1840 0.1232 0.0465; neighbours 1 C at 1.60 Å, 4 B at 1.71–1.88 Å
B ×1 at 0.4131 0.5569 0.1648; neighbours 1 C at 1.56 Å, 3 B at 1.65–2.01 Å
B ×1 at 0.8230 0.7735 0.3544; neighbours 6 B at 1.76–1.99 Å
B ×1 at 0.2179 0.7058 0.4344; neighbours 1 C at 1.57 Å, 4 B at 1.79–1.95 Å
B ×1 at 0.8459 0.9911 0.1446; neighbours 6 B at 1.69–1.82 Å
B ×1 at 0.3396 0.9270 0.8549; neighbours 6 B at 1.70–1.79 Å
B ×1 at 0.2461 0.5988 0.8621; neighbours 1 C at 1.56 Å, 2 B at 1.68–1.70 Å
B ×1 at 0.7200 0.9242 0.7366; neighbours 5 B at 1.71–1.99 Å
B ×1 at 0.8270 0.6188 0.1478; neighbours 1 C at 1.63 Å, 5 B at 1.74–1.83 Å
B ×1 at 0.5841 0.1341 0.3204; neighbours 1 C at 1.48 Å, 3 B at 1.69–1.88 Å
B ×1 at 0.3742 0.1084 0.6334; neighbours 1 C at 1.57 Å, 5 B at 1.74–1.84 Å
B ×1 at 0.6024 0.4881 0.3445; neighbours 6 B at 1.65–1.85 Å
B ×1 at 0.5844 0.8839 0.0195; neighbours 6 B at 1.71–2.01 Å
B ×1 at 0.2577 0.4661 0.6587; neighbours 6 B at 1.68–1.95 Å
B ×1 at 0.6521 0.3513 0.5607; neighbours 5 B at 1.71–1.95 Å
B ×1 at 0.9304 0.0416 0.9009; neighbours 6 B at 1.72–1.84 Å
C ×1 at 0.1754 0.4519 0.0577; neighbours 4 B at 1.56–1.63 Å
C ×1 at 0.3818 0.9649 0.4511; neighbours 3 B at 1.48–1.57 Å
Volume 74.3 Å³ per formula unit, formation energy 0.341 eV/atom

---

Mn3Ru8N9
Space group P2_1/c (No. 14), 80 atoms in the conventional cell
Cell: a = 5.305 Å, b = 9.443 Å, c = 17.742 Å, β = 101.84 °
Mn ×4 at 0.5536 0.2236 0.2654; neighbours 3 N at 1.84–1.86 Å, 3 Ru at 2.65–2.68 Å
Mn ×4 at 0.7618 0.9664 0.0393; neighbours 5 N at 1.95–2.34 Å
Mn ×4 at 0.9051 0.3841 0.0987; neighbours 3 N at 1.82–1.87 Å, 5 Ru at 2.49–2.76 Å
Ru ×4 at 0.5673 0.7986 0.5828; neighbours 2 N at 1.98–2.16 Å, 3 Ru at 2.68–2.74 Å
Ru ×4 at 0.4988 0.1880 0.0935; neighbours 4 N at 1.97–2.08 Å
Ru ×4 at 0.7639 0.9248 0.2067; neighbours 5 N at 2.02–2.07 Å, 1 Mn at 2.65 Å
Ru ×4 at 0.7649 0.5216 0.2028; neighbours 4 N at 1.96–2.05 Å, 2 Mn at 2.49–2.68 Å
Ru ×4 at 0.7189 0.4217 0.3888; neighbours 4 N at 1.97–2.20 Å, 2 Ru at 2.66–2.68 Å
Ru ×4 at 0.9095 0.1478 0.3866; neighbours 3 N at 1.97–1.99 Å, 2 Mn at 2.65–2.67 Å, 2 Ru at 2.71–2.74 Å
Ru ×4 at 0.0389 0.1450 0.1544; neighbours 3 N at 1.92–1.97 Å, 1 Mn at 2.51 Å, 1 Ru at 2.66 Å
Ru ×4 at 0.2997 0.4571 0.0297; neighbours 3 N at 1.97–2.06 Å, 3 Ru at 2.68–2.71 Å, 2 Mn at 2.72–2.76 Å
N ×4 at 0.5769 0.3954 0.1148; neighbours 1 Mn at 1.82 Å, 3 Ru at 1.97–2.05 Å
N ×4 at 0.6007 0.4175 0.2760; neighbours 1 Mn at 1.85 Å, 3 Ru at 1.97–2.02 Å
N ×4 at 0.9408 0.1283 0.4987; neighbours 1 Mn at 1.83 Å, 3 Ru at 1.97–2.06 Å
N ×4 at 0.4358 0.8622 0.0148; neighbours 2 Mn at 1.96–2.06 Å, 3 Ru at 1.98–2.12 Å
N ×4 at 0.7204 0.1418 0.1940; neighbours 1 Mn at 1.86 Å, 3 Ru at 1.96–2.07 Å
N ×4 at 0.1058 0.4816 0.1816; neighbours 1 Mn at 1.87 Å, 3 Ru at 1.96–2.03 Å
N ×4 at 0.0935 0.3301 0.3811; neighbours 1 Mn at 1.95 Å, 4 Ru at 1.99–2.20 Å
N ×4 at 0.1429 0.0987 0.0572; neighbours 3 Ru at 1.97–2.05 Å, 2 Mn at 1.98–2.34 Å
N ×4 at 0.2007 0.2196 0.2530; neighbours 1 Mn at 1.84 Å, 3 Ru at 1.92–2.06 Å
Volume 217.5 Å³ per formula unit, formation energy 0.408 eV/atom

---

CdSm6Ge2S14
Space group P3 (No. 143), 23 atoms in the conventional cell
Cell: a = 10.033 Å, c = 5.687 Å
Sm ×3 at 0.3088 0.1022 0.7559; neighbours 8 S at 2.82–3.08 Å
Sm ×3 at 0.0247 0.5640 0.2511; neighbours 8 S at 2.81–3.06 Å
Cd ×1 at 0.6667 0.3333 0.5143; neighbours 6 S at 2.65–2.69 Å
Ge ×1 at 0.0000 0.0000 0.1730; neighbours 4 S at 2.17–2.22 Å
Ge ×1 at 0.3333 0.6667 0.6663; neighbours 4 S at 2.17–2.22 Å
S ×3 at 0.4079 0.1683 0.2754; neighbours 1 Cd at 2.65 Å, 4 Sm at 2.81–3.08 Å
S ×3 at 0.9244 0.4999 0.7663; neighbours 1 Cd at 2.69 Å, 4 Sm at 2.82–3.06 Å
S ×1 at 0.0000 0.0000 0.5537; neighbours 1 Ge at 2.17 Å, 3 Sm at 2.97 Å
S ×1 at 0.3333 0.6667 0.0478; neighbours 1 Ge at 2.17 Å, 3 Sm at 2.97 Å
S ×3 at 0.1486 0.2306 0.0149; neighbours 1 Ge at 2.22 Å, 3 Sm at 2.82–2.96 Å
S ×3 at 0.1846 0.4358 0.5105; neighbours 1 Ge at 2.22 Å, 3 Sm at 2.82–2.98 Å
Volume 495.8 Å³ per formula unit, formation energy −1.777 eV/atom
Same arrangement of atoms: ZnY6Ge2S14, Nd6MnSi2S14, Ho6MnGe2S14, MgTb6Ge2S14

# Crystal structures of C2H18B10S (±5 kcal/mol)

1) P2_1/c, 276.2 Å³ per formula unit, relative energy 0.0 kcal/mol; a = 6.916 Å, b = 31.860 Å, c = 10.094 Å, β = 96.6 °
   B: 3 to 6 B at 1.68–1.96 Å, 0 to 3 H at 1.18–1.36 Å, 0 to 1 S at 1.90 Å
   H: 0 to 1 C at 1.09 Å, 0 to 2 B at 1.18–1.36 Å
   C: 3 H at 1.09 Å, 1 S at 1.79 Å
   S: 2 C at 1.79 Å, 1 B at 1.90 Å
2) P2_12_12_1, 271.7 Å³ per formula unit, relative energy 0.9 kcal/mol; a = 5.707 Å, b = 12.786 Å, c = 14.894 Å
   B: 0 to 3 H at 1.18–1.33 Å, 3 to 5 B at 1.65–1.83 Å, 0 to 1 S at 1.87 Å
   H: 0 to 2 B at 1.18–1.33 Å, 0 to 1 C at 1.09 Å
   C: 3 H at 1.09 Å, 1 S at 1.79 Å
   S: 2 C at 1.79 Å, 1 B at 1.87 Å

# Crystal structures of C2H11B10 (±4 kcal/mol)

A) C2/c, 198.1 Å³ per formula unit, energy above the lowest 0.0 kcal/mol; a = 12.018 Å, b = 6.710 Å, c = 19.674 Å, β = 92.8 °
   B: 1 H at 1.17 Å, 0 to 2 C at 1.68–1.73 Å, 3 to 5 B at 1.76–1.78 Å
   H: 0 to 1 B at 1.17 Å, 0 to 1 C at 1.08 Å
   C: 0 to 1 C at 1.53 Å, 5 B at 1.68–1.73 Å, 0 to 1 H at 1.08 Å
B) P2_1/c, 200.6 Å³ per formula unit, energy above the lowest 15.8 kcal/mol; a = 6.865 Å, b = 9.582 Å, c = 13.760 Å, β = 117.5 °
   B: 1 H at 1.17 Å, 3 to 5 B at 1.75–1.78 Å, 0 to 2 C at 1.69–1.73 Å
   H: 0 to 1 B at 1.17 Å, 0 to 1 C at 1.08 Å
   C: 1 to 2 C at 1.52–1.63 Å, 4 B at 1.69–1.73 Å, 0 to 1 H at 1.08 Å

# Crystal structures of Mg14BCO16 (±20 kJ/mol)

1) Pmm2, 301.9 Å³ per formula unit, relative energy 278.9 kJ/mol; a = 8.142 Å, b = 8.950 Å, c = 4.143 Å
   Mg: 4 to 6 O at 1.87–2.49 Å
   B: 3 O at 1.38–1.45 Å
   C: 1 O at 1.35 Å
   O: 0 to 1 B at 1.38–1.45 Å, 4 to 6 Mg at 1.87–2.49 Å, 0 to 1 C at 1.35 Å
2) Pmm2, 296.7 Å³ per formula unit, relative energy 0.0 kJ/mol; a = 8.238 Å, b = 8.676 Å, c = 4.151 Å
   Mg: 6 O at 2.00–2.34 Å
   B: 3 O at 1.40 Å
   C: 1 O at 1.30 Å
   O: 4 to 6 Mg at 2.00–2.34 Å, 0 to 1 B at 1.40 Å, 0 to 1 C at 1.30 Å